Crystal structure (calculated, machine-learned potential, ±0.03 eV per atom)

### Ca2SnS4
Space group P2_1/m (No. 11), 28 atoms in the conventional cell
Cell: a = 12.534 Å, b = 3.847 Å, c = 13.804 Å, β = 98.73 °
Ca ×2 at 0.7326 0.2500 0.4127; neighbours 6 S at 2.74–3.00 Å
Ca ×2 at 0.1523 0.7500 0.0857; neighbours 8 S at 2.75–3.53 Å
Ca ×2 at 0.5092 0.2500 0.8785; neighbours 6 S at 2.66–2.90 Å
Ca ×2 at 0.9808 0.2500 0.6273; neighbours 7 S at 2.80–2.98 Å
Sn ×2 at 0.2338 0.2500 0.8312; neighbours 6 S at 2.45–2.74 Å
Sn ×2 at 0.7042 0.7500 0.6842; neighbours 5 S at 2.36–3.42 Å
S ×2 at 0.8636 0.2500 0.2692; neighbours 2 Sn at 2.57 Å, 3 Ca at 2.76–2.95 Å
S ×2 at 0.3441 0.2500 0.1547; neighbours 1 Sn at 2.39 Å, 4 Ca at 2.75–3.11 Å
S ×2 at 0.8995 0.7500 0.0565; neighbours 1 Sn at 2.45 Å, 3 Ca at 2.75–3.13 Å
S ×2 at 0.3782 0.7500 0.4096; neighbours 2 Sn at 2.46 Å, 1 Ca at 3.00 Å
S ×2 at 0.3683 0.2500 0.7140; neighbours 1 Sn at 2.51 Å, 3 Ca at 2.66–2.77 Å
S ×2 at 0.8873 0.7500 0.7558; neighbours 1 Sn at 2.36 Å, 4 Ca at 2.98–3.01 Å
S ×2 at 0.6432 0.2500 0.0642; neighbours 2 Sn at 2.74 Å, 4 Ca at 2.84–3.53 Å
S ×2 at 0.1334 0.2500 0.4940; neighbours 5 Ca at 2.74–2.85 Å, 1 Sn at 3.42 Å
Volume 164.5 Å³ per formula unit, formation energy -10.57 eV per formula unit